Reaction energies between solids at 0 K (computed)

3 CdS + 2 GaBr3 → 3 CdBr2 + Ga2S3   -30 ± 7 kcal/mol
K2S + ZnI2 → 2 KI + ZnS   -67 ± 3 kcal/mol
4 K3N + 3 ZrO2 → 6 K2O + Zr3N4   -163 ± 20 kcal/mol
3 ZnCl2 + 2 AlI3 → 3 ZnI2 + 2 AlCl3   -49 ± 3 kcal/mol
3 Cs2Te + 2 GaBr3 → 6 CsBr + Ga2Te3   -188 ± 12 kcal/mol
2 Na2Te + ZrBr4 → 4 NaBr + ZrTe2   -90 ± 8 kcal/mol
SrI2 + CdBr2 → SrBr2 + CdI2   -10 ± 1 kcal/mol
Ag2O + CaCl2 → 2 AgCl + CaO   -13 ± 2 kcal/mol
Al2Se3 + Lu2O3 → Al2O3 + Lu2Se3   -67 ± 7 kcal/mol
Ga2Te3 + 2 LuN → 2 GaN + Lu2Te3   -13 ± 7 kcal/mol

* * *

Polymorphs of CdSO3 (±3 kJ/mol)

A) R-3, 69.5 Å³ per formula unit, energy above the lowest 1.0 kJ/mol
   Cd: 6 O at 2.23–2.32 Å
   S: 3 O at 1.53 Å
   O: 1 S at 1.53 Å, 2 Cd at 2.23–2.32 Å

B) P2_1/c, 72.1 Å³ per formula unit, energy above the lowest 2.4 kJ/mol
   Cd: 6 O at 2.24–2.41 Å
   S: 3 O at 1.53–1.55 Å
   O: 1 S at 1.53–1.55 Å, 2 Cd at 2.24–2.41 Å

C) P2_1/c, 67.8 Å³ per formula unit, energy above the lowest 0.0 kJ/mol
   Cd: 6 O at 2.24–2.42 Å
   S: 3 O at 1.53–1.54 Å
   O: 1 S at 1.53–1.54 Å, 2 Cd at 2.24–2.42 Å

* * *

Bond lengths by coordination number

| bond | neighbours | average length, median (Å) | average length, middle 80% (Å) | crystals | example |
| --- | --- | --- | --- | --- | --- |
| Cd(II)–S | 4 | 2.52 | 2.49–2.66 | 28 | Ba4Cd3Gd2S10 |
| Cd(II)–S | 6 | 2.70 | 2.66–2.73 | 7 | CaCdS2 |

* * *

Lowest-energy products of mixtures of solids, 0 K

CdS + HfS2: no products of lower energy found

Er2Se3 + 2 Tb ⟶ Er + ErSe + 2 TbSe
Formation energies (eV): Er2Se3 -10.80; Tb 0.00; Er 0.00; ErSe -4.00; TbSe -4.11.
ΔE = 1×(0.00) + 1×(-4.00) + 2×(-4.11) − 1×(-10.80) − 2×(0.00) = -1.42 ± 0.3 eV

Sc2Te3 + SnTe: no products of lower energy found